Crystal structures (calculated, ±0.05 eV per atom)

SmIrSb
Space group Pnma (No. 62), 12 atoms in the conventional cell
Cell: a = 7.204 Å, b = 4.535 Å, c = 7.819 Å
Sm ×4 at 0.4883 0.2500 0.3045
Sb ×4 at 0.6798 0.7500 0.0873
Ir ×4 at 0.7943 0.7500 0.4122
Volume 63.9 Å³ per formula unit, formation energy -3.03 eV per formula unit

Li2CeO3
Space group P-1 (No. 2), 12 atoms in the conventional cell
Cell: a = 5.205 Å, b = 5.559 Å, c = 5.624 Å, α = 83.13 °, β = 62.54 °, γ = 75.81 °
Li ×2 at 0.2115 0.7539 0.5705
Li ×2 at 0.5743 0.7486 0.8491
Ce ×2 at 0.8959 0.7497 0.2034
O ×2 at 0.6985 0.4711 0.1441
O ×2 at 0.8426 0.9742 0.8531
O ×1 at 0.5000 0.0000 0.5000
O ×1 at 0.0000 0.5000 0.5000
Volume 70.0 Å³ per formula unit, formation energy -17.05 eV per formula unit

LiMnHP2O7
Space group P-1 (No. 2), 24 atoms in the conventional cell
Cell: a = 6.404 Å, b = 6.462 Å, c = 6.550 Å, α = 69.46 °, β = 87.38 °, γ = 82.67 °
Li ×2 at 0.0980 0.7848 0.1568
Mn ×2 at 0.3476 0.8956 0.7258
P ×2 at 0.1574 0.2247 0.2317
P ×2 at 0.3943 0.3588 0.8173
H ×2 at 0.1548 0.3487 0.4940
O ×2 at 0.0727 0.3866 0.3550
O ×2 at 0.0167 0.8769 0.8339
O ×2 at 0.2495 0.3886 0.0202
O ×2 at 0.2640 0.2304 0.7243
O ×2 at 0.3253 0.0528 0.3654
O ×2 at 0.4079 0.5937 0.6731
O ×2 at 0.4013 0.7735 0.0789
Volume 125.9 Å³ per formula unit, formation energy -28.30 eV per formula unit

---

Crystal structures (±1.2 kcal/mol per atom)

NbS3
Space group P-1 (No. 2), 16 atoms in the conventional cell
Cell: a = 4.960 Å, b = 6.711 Å, c = 9.102 Å, α = 90.14 °, β = 97.04 °, γ = 90.03 °
Nb ×2 at 0.7171 0.1486 0.3531; neighbours 8 S at 2.48–2.65 Å
Nb ×2 at 0.7141 0.5977 0.3436; neighbours 8 S at 2.45–2.62 Å
S ×2 at 0.5368 0.6337 0.8384; neighbours 1 S at 2.01 Å, 2 Nb at 2.49 Å
S ×2 at 0.7599 0.8660 0.5446; neighbours 4 Nb at 2.55–2.65 Å
S ×2 at 0.7651 0.3860 0.5641; neighbours 4 Nb at 2.45–2.62 Å
S ×2 at 0.8672 0.3669 0.1539; neighbours 1 S at 2.01 Å, 2 Nb at 2.50 Å
S ×2 at 0.5246 0.1233 0.8144; neighbours 1 S at 2.01 Å, 2 Nb at 2.56 Å
S ×2 at 0.1190 0.1238 0.8158; neighbours 1 S at 2.01 Å, 2 Nb at 2.57 Å
Volume 75.2 Å³ per formula unit, formation energy -85 kcal/mol

Nd3NiSi3
Space group Imm2 (No. 44), 14 atoms in the conventional cell
Cell: a = 4.005 Å, b = 4.250 Å, c = 17.819 Å
Nd ×2 at 0.0000 0.5000 0.6851; neighbours 7 Si at 3.03–3.21 Å, 10 Nd at 3.76–4.25 Å
Nd ×2 at 0.5000 0.0000 0.8184; neighbours 2 Ni at 2.95 Å, 5 Si at 3.04–3.17 Å, 10 Nd at 3.76–4.25 Å
Nd ×2 at 0.0000 0.0000 0.9993; neighbours 8 Si at 3.11–3.29 Å, 4 Ni at 3.15 Å, 8 Nd at 3.79–4.25 Å
Si ×2 at 0.0000 0.5000 0.8651; neighbours 2 Ni at 2.34 Å, 7 Nd at 3.04–3.21 Å
Si ×2 at 0.5000 0.0000 0.6403; neighbours 2 Si at 2.47 Å, 7 Nd at 3.03–3.29 Å
Si ×2 at 0.0000 0.0000 0.5592; neighbours 1 Ni at 2.25 Å, 2 Si at 2.47 Å, 6 Nd at 3.09–3.11 Å
Ni ×2 at 0.5000 0.5000 0.9329; neighbours 3 Si at 2.25–2.34 Å, 6 Nd at 2.95–3.15 Å
Volume 151.6 Å³ per formula unit, formation energy -129 kcal/mol